# Polymorphs of LaOsN3 (calculated, ±0.8 kcal/mol)

1) Pmma, 68.1 Å³ per formula unit, relative energy 6.1 kcal/mol; a = 5.721 Å, b = 3.564 Å, c = 6.677 Å
   La (0.250, 0.000, 0.214): 12 N at 2.63–3.41 Å
   Os (0.250, 0.500, 0.806): 4 N at 1.93–1.98 Å
   N (0.505, 0.500, 0.404): 1 N at 1.29 Å, 1 Os at 1.98 Å, 4 La at 2.63–3.41 Å
   N (0.000, 0.500, 0.000): 2 Os at 1.93 Å, 4 La at 2.70 Å

2) R-3c, 60.0 Å³ per formula unit, relative energy 0.0 kcal/mol; a = 5.559 Å, c = 13.462 Å
   La (0.000, 0.000, 0.250): 12 N at 2.54–3.02 Å
   Os (0.333, 0.667, 0.667): 6 N at 1.97 Å
   N (0.123, 0.333, 0.583): 2 Os at 1.97 Å, 4 La at 2.54–3.02 Å

3) P2_1/c, 81.7 Å³ per formula unit, relative energy 12.0 kcal/mol; a = 4.762 Å, b = 10.115 Å, c = 7.148 Å, β = 108.3 °
   La (0.758, 0.334, 0.024): 7 N at 2.50–2.63 Å
   Os (0.195, 0.071, 0.152): 4 N at 1.75–1.96 Å
   N (0.796, 0.912, 0.593): 1 Os at 1.82 Å, 3 La at 2.62–2.63 Å
   N (0.529, 0.354, 0.658): 1 Os at 1.75 Å, 2 La at 2.50–2.53 Å
   N (0.100, 0.884, 0.101): 2 Os at 1.95–1.96 Å, 2 La at 2.55–2.61 Å

---

# Polymorphs of LaP5O14 (±7 meV/atom)

1) P2_1/c, 260.4 Å³ per formula unit, energy above the lowest 0 meV/atom; a = 8.766 Å, b = 9.076 Å, c = 13.093 Å, β = 90.8 °
   La: 8 O at 2.45–2.54 Å
   P: 4 O at 1.46–1.62 Å
   O: 1 to 2 P at 1.46–1.62 Å, 0 to 1 La at 2.45–2.54 Å

2) Pmna, 263.0 Å³ per formula unit, energy above the lowest 1 meV/atom; a = 13.149 Å, b = 8.798 Å, c = 9.094 Å
   La: 8 O at 2.45–2.54 Å
   P: 4 O at 1.46–1.62 Å
   O: 1 to 2 P at 1.46–1.62 Å, 0 to 1 La at 2.45–2.54 Å

---

# Polymorphs of LaPO4 (±4 kJ/mol)

a) I4_1/amd, 81.5 Å³ per formula unit, energy above the lowest 29.9 kJ/mol; a = 7.195 Å, c = 6.296 Å; origin choice 2
   La (0.500, 0.750, 0.875): 8 O at 2.46–2.52 Å
   P (0.000, 0.750, 0.125): 4 O at 1.54 Å
   O (0.000, 0.581, 0.275): 1 P at 1.54 Å, 2 La at 2.46–2.52 Å

b) P2_1/c, 75.8 Å³ per formula unit, energy above the lowest 0.0 kJ/mol; a = 6.477 Å, b = 7.061 Å, c = 8.249 Å, β = 126.5 °
   La (0.819, 0.340, 0.718): 10 O at 2.47–3.17 Å
   P (0.308, 0.336, 0.696): 4 O at 1.53–1.55 Å
   O (0.329, 0.392, 0.526): 1 P at 1.54 Å, 3 La at 2.50–3.17 Å
   O (0.116, 0.169, 0.619): 1 P at 1.55 Å, 3 La at 2.59–2.77 Å
   O (0.582, 0.215, 0.372): 1 P at 1.53 Å, 2 La at 2.47–2.53 Å
   O (0.196, 0.008, 0.251): 1 P at 1.53 Å, 2 La at 2.48–2.53 Å

c) Pnma, 87.8 Å³ per formula unit, energy above the lowest 38.6 kJ/mol; a = 7.414 Å, b = 5.184 Å, c = 9.133 Å
   La (0.481, 0.250, 0.805): 9 O at 2.44–2.78 Å
   P (0.751, 0.750, 0.580): 4 O at 1.52–1.56 Å
   O (0.538, 0.250, 0.085): 1 P at 1.56 Å, 3 La at 2.59–2.78 Å
   O (0.689, 0.994, 0.657): 1 P at 1.52 Å, 2 La at 2.44–2.57 Å
   O (0.797, 0.250, 0.917): 1 P at 1.53 Å, 2 La at 2.44–2.56 Å

---

# Polymorphs of LaPr3 (±3 kJ/mol)

a) Pm-3m, 137.2 Å³ per formula unit, relative energy 0.0 kJ/mol; a = 5.157 Å
   La (0.500, 0.500, 0.500): 12 Pr at 3.65 Å, 6 La at 5.16 Å
   Pr (0.500, 0.000, 0.000): 4 La at 3.65 Å, 8 Pr at 3.65 Å
b) I4/mmm, 137.2 Å³ per formula unit, relative energy 0.0 kJ/mol; a = 5.162 Å, c = 10.296 Å
   La (0.000, 0.000, 0.000): 12 Pr at 3.65 Å, 4 La at 5.16 Å
   Pr (0.000, 0.500, 0.250): 8 Pr at 3.65 Å, 4 La at 3.65 Å
   Pr (0.500, 0.500, 0.000): 8 Pr at 3.65 Å, 4 La at 3.65 Å

---

# Polymorphs of LaPr3Al4O12 (±3 kcal/mol)

A) R32, 211.0 Å³ per formula unit, relative energy 0.0 kcal/mol; a = 5.317 Å, c = 25.857 Å
   La: 12 O at 2.47–2.85 Å
   Pr: 12 O at 2.43–2.89 Å
   Al: 6 O at 1.89 Å
   O: 2 Al at 1.89 Å, 2 to 4 Pr at 2.43–2.89 Å, 0 to 2 La at 2.47–2.85 Å
B) P-42m, 210.8 Å³ per formula unit, relative energy 0.3 kcal/mol; a = 5.284 Å, c = 7.550 Å
   La: 12 O at 2.50–2.85 Å
   Pr: 12 O at 2.47–2.85 Å
   Al: 6 O at 1.88–1.90 Å
   O: 2 Al at 1.88–1.90 Å, 2 to 4 Pr at 2.47–2.85 Å, 0 to 2 La at 2.50–2.85 Å

---

# Polymorphs of LaPt2Ge2 (±0.8 kcal/mol)

A) I4/mmm, 95.3 Å³ per formula unit, relative energy 12.0 kcal/mol; a = 4.338 Å, c = 10.123 Å
   La (0.500, 0.500, 0.500): 10 Ge at 3.32–3.80 Å, 8 Pt at 3.33 Å, 4 La at 4.34 Å
   Ge (0.000, 0.000, 0.625): 4 Pt at 2.51 Å, 1 Ge at 2.53 Å, 5 La at 3.32–3.80 Å
   Pt (0.500, 0.000, 0.750): 4 Ge at 2.51 Å, 4 Pt at 3.07 Å, 4 La at 3.33 Å

B) P2_1/c, 94.8 Å³ per formula unit, relative energy 0.0 kcal/mol; a = 9.776 Å, b = 4.414 Å, c = 8.790 Å, β = 90.8 °
   La (0.255, 0.744, 0.373): 9 Ge at 3.17–3.71 Å, 9 Pt at 3.17–3.59 Å, 4 La at 4.40–4.41 Å
   Ge (0.500, 0.757, 0.626): 4 Pt at 2.50 Å, 4 La at 3.25–3.26 Å
   Ge (0.123, 0.202, 0.112): 5 Pt at 2.47–2.58 Å, 5 La at 3.17–3.71 Å
   Pt (0.000, 0.688, 0.139): 4 Ge at 2.47–2.58 Å, 3 Pt at 2.95 Å, 4 La at 3.17–3.50 Å
   Pt (0.378, 0.256, 0.623): 5 Ge at 2.50 Å, 5 La at 3.29–3.59 Å

C) P4/nmm, 94.6 Å³ per formula unit, relative energy 0.5 kcal/mol; a = 4.359 Å, c = 9.954 Å; origin choice 2
   La (0.750, 0.750, 0.254): 9 Ge at 3.28–3.83 Å, 9 Pt at 3.32–3.66 Å, 4 La at 4.36 Å
   Ge (0.250, 0.750, 0.500): 4 Pt at 2.49 Å, 4 La at 3.28 Å
   Ge (0.250, 0.250, 0.130): 5 Pt at 2.47–2.54 Å, 5 La at 3.32–3.83 Å
   Pt (0.750, 0.250, 0.000): 4 Ge at 2.54 Å, 4 Pt at 3.08 Å, 4 La at 3.34 Å
   Pt (0.750, 0.750, 0.622): 5 Ge at 2.47–2.49 Å, 5 La at 3.32–3.66 Å